Relaxed crystal structure (computed, ±0.03 eV per atom)

### KNaLi2S2O8
Space group P2_12_12_1 (No. 19), 56 atoms in the conventional cell
Cell: a = 4.895 Å, b = 7.705 Å, c = 18.802 Å
K ×4 at 0.9982 0.9460 0.5721
Na ×4 at 0.5166 0.2516 0.2748
Li ×4 at 0.5080 0.7460 0.9094
Li ×4 at 0.5361 0.1021 0.8609
S ×4 at 0.4667 0.4675 0.7922
S ×4 at 0.5106 0.5482 0.0585
O ×4 at 0.6940 0.4631 0.5755
O ×4 at 0.0186 0.4316 0.4810
O ×4 at 0.1296 0.6108 0.5811
O ×4 at 0.1059 0.2999 0.5952
O ×4 at 0.1322 0.3786 0.3312
O ×4 at 0.3665 0.3097 0.8284
O ×4 at 0.7671 0.4680 0.7901
O ×4 at 0.3507 0.4719 0.7201
Volume 177.3 Å³ per formula unit, formation energy -30.05 eV per formula unit

* * *

Relaxed crystal structures (±1.2 kcal/mol per atom)

Hf2TcRe
Space group Fm-3m (No. 225), 16 atoms in the conventional cell
Cell: a = 6.498 Å
Hf ×8 at 0.7500 0.7500 0.7500
Re ×4 at 0.5000 0.5000 0.0000
Tc ×4 at 0.0000 0.5000 0.0000
Volume 68.6 Å³ per formula unit, formation energy -35 kcal/mol

Li2V4O3F8
Space group P-1 (No. 2), 17 atoms in the conventional cell
Cell: a = 5.012 Å, b = 6.447 Å, c = 6.654 Å, α = 107.63 °, β = 105.15 °, γ = 97.40 °
Li ×2 at 0.6711 0.1770 0.3974
V ×2 at 0.9011 0.2451 0.9680
V ×2 at 0.3497 0.3793 0.7611
O ×1 at 0.0000 0.0000 0.0000
O ×2 at 0.7335 0.5268 0.9456
F ×2 at 0.4835 0.1096 0.8047
F ×2 at 0.9505 0.2053 0.6657
F ×2 at 0.3807 0.2817 0.4770
F ×2 at 0.8043 0.3510 0.2549
Volume 192.6 Å³ per formula unit, formation energy -1159 kcal/mol

PdO2
Space group P4_2/mnm (No. 136), 6 atoms in the conventional cell
Cell: a = 4.484 Å, c = 3.106 Å
Pd ×2 at 0.5000 0.5000 0.5000
O ×4 at 0.1916 0.8084 0.5000
Volume 31.2 Å³ per formula unit, formation energy -22 kcal/mol

CsBaHSiO4
Space group P2_1 (No. 4), 16 atoms in the conventional cell
Cell: a = 5.978 Å, b = 8.149 Å, c = 6.028 Å, β = 117.79 °
Cs ×2 at 0.2840 0.7813 0.6514
Ba ×2 at 0.9965 0.5088 0.9912
Si ×2 at 0.6263 0.7518 0.3221
H ×2 at 0.5463 0.9931 0.4717
O ×2 at 0.7823 0.7494 0.1634
O ×2 at 0.3222 0.7535 0.1472
O ×2 at 0.7125 0.6126 0.5399
O ×2 at 0.6961 0.9324 0.4881
Volume 129.9 Å³ per formula unit, formation energy -488 kcal/mol